# Mg5Si8O30 polymorphs (computed, machine-learned potential, ±7 kcal/mol)

A) P-1, 645.3 Å³ per formula unit, relative energy 0.0 kcal/mol; a = 5.230 Å, b = 11.469 Å, c = 11.477 Å, α = 104.2 °, β = 99.1 °, γ = 99.0 °
   Mg: 6 O at 1.97–2.44 Å
   Si: 4 O at 1.60–1.62 Å
   O: 0 to 1 O at 1.20–1.58 Å, 0 to 3 Mg at 1.97–2.44 Å, 0 to 2 Si at 1.60–1.62 Å
B) Pmna, 629.9 Å³ per formula unit, relative energy 54.5 kcal/mol; a = 18.047 Å, b = 5.196 Å, c = 13.435 Å
   Mg: 6 O at 1.97–2.36 Å
   Si: 4 O at 1.60–1.63 Å
   O: 0 to 2 O at 1.21–1.58 Å, 0 to 3 Mg at 1.97–2.36 Å, 0 to 2 Si at 1.60–1.63 Å
C) P1, 596.2 Å³ per formula unit, relative energy 52.0 kcal/mol; a = 5.210 Å, b = 13.132 Å, c = 17.428 Å, α = 90.0 °, β = 90.3 °, γ = 90.0 °
   Mg: 6 O at 1.97–2.48 Å
   Si: 4 O at 1.60–1.63 Å
   O: 0 to 2 O at 1.21–1.58 Å, 0 to 3 Mg at 1.97–2.48 Å, 0 to 2 Si at 1.60–1.63 Å